## Relaxed crystal structure (calculated, machine-learned potential, ±0.7 kcal/mol per atom)

Li8GeO6
Space group P6_3cm (No. 185), 30 atoms in the conventional cell
Cell: a = 5.459 Å, c = 10.630 Å
Li ×6 at 0.3130 0.3130 0.7701; neighbours 4 O at 1.94–2.03 Å
Li ×4 at 0.6667 0.3333 0.9102; neighbours 4 O at 1.95–2.03 Å
Li ×6 at 0.0000 0.6026 0.1308; neighbours 4 O at 1.92–2.20 Å
Ge ×2 at 0.0000 0.0000 0.9995; neighbours 4 O at 1.74–1.78 Å
O ×6 at 0.3057 0.3057 0.9524; neighbours 1 Ge at 1.74 Å, 4 Li at 1.94–1.96 Å
O ×2 at 0.0000 0.0000 0.6674; neighbours 1 Ge at 1.78 Å, 6 Li at 2.03–2.20 Å
O ×4 at 0.6667 0.3333 0.7188; neighbours 7 Li at 1.92–2.03 Å
Volume 137.2 Å³ per formula unit, formation energy -757 kcal/mol